## RbSrMg6 polymorphs (computed, ±7 meV/atom)

A) Pmc2_1, 246.5 Å³ per formula unit, relative energy 4 meV/atom; a = 3.553 Å, b = 8.555 Å, c = 16.216 Å
   Rb: 2 Rb at 3.55 Å, 10 Mg at 3.74–4.05 Å, 1 Sr at 3.86 Å
   Sr: 9 Mg at 3.49–3.88 Å, 2 Sr at 3.55 Å, 1 Rb at 3.86 Å
   Mg: 5 to 9 Mg at 3.10–3.48 Å, 1 to 2 Rb at 3.74–4.05 Å, 0 to 2 Sr at 3.49–3.88 Å
B) Pm, 261.2 Å³ per formula unit, relative energy 0 meV/atom; a = 6.751 Å, b = 5.032 Å, c = 15.389 Å, β = 92.2 °
   Rb: 11 Mg at 3.73–4.28 Å, 4 Sr at 4.31–4.47 Å, 2 Rb at 5.03 Å
   Sr: 11 Mg at 3.65–4.19 Å, 4 Rb at 4.31–4.47 Å
   Mg: 6 Mg at 3.00–3.23 Å, 1 to 2 Sr at 3.65–4.19 Å, 1 to 2 Rb at 3.73–4.28 Å

## RbTe polymorphs

a) P-62m, 91.6 Å³ per formula unit, relative energy 8 meV/atom; a = 9.814 Å, c = 6.591 Å
   Rb (0.652, 0.000, 0.000): 6 Te at 3.69–3.72 Å, 6 Rb at 4.65 Å
   Rb (0.318, 0.000, 0.500): 6 Te at 3.63–3.66 Å, 8 Rb at 4.65–5.41 Å
   Te (0.000, 0.000, 0.211): 1 Te at 2.78 Å, 6 Rb at 3.66–3.69 Å
   Te (0.333, 0.667, 0.288): 1 Te at 2.80 Å, 6 Rb at 3.63–3.72 Å

b) Pbam, 76.1 Å³ per formula unit, relative energy 0 meV/atom; a = 5.784 Å, b = 11.014 Å, c = 4.777 Å
   Rb (0.169, 0.865, 0.500): 6 Rb at 3.55–4.85 Å, 8 Te at 3.66–3.88 Å
   Te (0.644, 0.897, 0.000): 1 Te at 2.82 Å, 8 Rb at 3.66–3.88 Å

c) Pmmm, 71.9 Å³ per formula unit, relative energy 110 meV/atom; a = 3.242 Å, b = 4.619 Å, c = 4.803 Å
   Rb (0.500, 0.500, 0.000): 6 Rb at 3.24–4.80 Å, 8 Te at 3.71 Å
   Te (0.000, 0.000, 0.500): 2 Te at 3.24 Å, 8 Rb at 3.71 Å

## RbTiPO5 polymorphs (±1.2 kcal/mol)

A) Pna2_1, 114.7 Å³ per formula unit, relative energy 100.0 kcal/mol
   Rb: 10 to 11 O at 2.72–3.72 Å
   Ti: 6 O at 1.82–2.37 Å, 1 Ti at 2.89 Å
   P: 3 to 5 O at 1.57–1.75 Å
   O: 0 to 1 O at 1.46 Å, 0 to 2 Ti at 1.82–2.37 Å, 2 to 3 Rb at 2.72–3.72 Å, 0 to 2 P at 1.57–1.75 Å

B) Pna2_1, 110.2 Å³ per formula unit, relative energy 0.0 kcal/mol
   Rb: 9 to 10 O at 2.75–3.71 Å
   Ti: 6 O at 1.72–2.14 Å
   P: 4 O at 1.52–1.55 Å
   O: 0 to 1 P at 1.52–1.55 Å, 1 to 2 Ti at 1.72–2.14 Å, 1 to 3 Rb at 2.75–3.71 Å